# Coordination of Ir by F alone, 47 crystal sites (calculated, from a machine-learned potential)

neighbours,share
2,2%
6,98%

# Coordination of Ir by N alone, 79 crystal sites

| neighbours | share |
| --- | --- |
| 2 | 5% |
| 3 | 27% |
| 4 | 54% |
| 5 | 3% |
| 6 | 10% |
| other | 1% |

# Coordination of K by S alone, 760 crystal sites

- 4: share 4%
- 5: share 3%
- 6: share 21%
- 7: share 17%
- 8: share 32%
- 9: share 10%
- 10: share 7%
- 11: share 2%
- other: share 2%

# Coordination of K by Se alone, 650 crystal sites

- 4: share 7%
- 5: share 4%
- 6: share 23%
- 7: share 12%
- 8: share 27%
- 9: share 13%
- 10: share 8%
- 11: share 4%
- 12: share 2%